Lowest-energy products of mixtures of solids, 0 K (calculated)

3 Sb2O5 + 10 Cr = 6 Sb + 5 Cr2O3
Formation energies (kcal/mol): Sb2O5 -243.3; Cr 0.0; Sb 0.0; Cr2O3 -270.9.
ΔE = 6×(0.0) + 5×(-270.9) − 3×(-243.3) − 10×(0.0) ≈ -625 ± 14 kcal/mol

ReF7 + EuF3: no products of lower energy found

Yb2O3 + 2 Tm = 2 Yb + Tm2O3
Formation energies (kcal/mol): Yb2O3 -426.7; Tm 0.0; Yb 0.0; Tm2O3 -454.3.
ΔE = 2×(0.0) + 1×(-454.3) − 1×(-426.7) − 2×(0.0) ≈ -28 ± 3 kcal/mol

NbCl5 + LaCl3: no products of lower energy found


2 CsF + PtF4 → Cs2PtF6   -71 ± 1.5 kcal/mol
EuI2 + SiI4: no products of lower energy found
SnF4 + PdF4: no products of lower energy found
LiF + Ce: no products of lower energy found
CoF2 + LaF3: no products of lower energy found
Na2S + Tb2S3 → 2 NaTbS2   -26 ± 4 kcal/mol


TbBr3 + La = Tb + LaBr3   -103 ± 10 kJ/mol
Ho2Se3 + Fe: no products of lower energy found
Cr2S3 + MoS2: no products of lower energy found
PtS + Gd2S3: no products of lower energy found
La2S3 + 3 Lu2S3 = 2 LaLu3S6   -72 ± 40 kJ/mol
CuF2 + CoF3: no products of lower energy found


Y2Te3 + MnTe: no products of lower energy found
NdI3 + ScI3: no products of lower energy found